Relaxed crystal structures (computed, ±0.7 kcal/mol per atom)

Mo4P7O24
Space group P1 (No. 1), 70 atoms in the conventional cell
Cell: a = 10.046 Å, b = 10.524 Å, c = 10.786 Å, α = 113.34 °, β = 106.32 °, γ = 105.81 °
Mo: neighbours 6 O at 1.96–2.16 Å, 0 to 1 Mo at 2.57–2.61 Å
P: neighbours 4 O at 1.47–1.67 Å
O: neighbours 1 to 2 P at 1.47–1.67 Å, 0 to 2 Mo at 1.96–2.16 Å
Volume 452.3 Å³ per formula unit, formation energy -1807 kcal/mol

Mo2PO8
Space group P2_1 (No. 4), 44 atoms in the conventional cell
Cell: a = 6.533 Å, b = 5.260 Å, c = 17.382 Å, β = 90.05 °
Mo ×2 at 0.3349 0.7160 0.4602; neighbours 6 O at 1.75–2.03 Å
Mo ×2 at 0.1618 0.7355 0.9579; neighbours 6 O at 1.86–1.99 Å
Mo ×2 at 0.9849 0.7208 0.6350; neighbours 6 O at 1.76–2.07 Å
Mo ×2 at 0.5108 0.7318 0.1271; neighbours 6 O at 1.79–2.05 Å
P ×2 at 0.7962 0.7506 0.8162; neighbours 4 O at 1.50–1.57 Å
P ×2 at 0.6914 0.7071 0.3150; neighbours 4 O at 1.51–1.54 Å
O ×2 at 0.5229 0.9332 0.5059; neighbours 2 Mo at 1.85 Å
O ×2 at 0.1872 0.0125 0.4111; neighbours 2 Mo at 1.76–2.02 Å
O ×2 at 0.1560 0.7230 0.5349; neighbours 2 Mo at 1.75–2.07 Å
O ×2 at 0.2147 0.9418 0.6732; neighbours 1 P at 1.54 Å, 1 Mo at 2.01 Å
O ×2 at 0.0098 0.2346 0.1368; neighbours 1 P at 1.51 Å, 1 Mo at 1.99 Å
O ×2 at 0.0236 0.0202 0.9938; neighbours 2 Mo at 1.86 Å
O ×2 at 0.1335 0.2032 0.2688; neighbours 1 P at 1.57 Å, 1 Mo at 1.85 Å
O ×2 at 0.1403 0.4955 0.3979; neighbours 2 Mo at 1.76–2.03 Å
O ×2 at 0.8355 0.9171 0.3424; neighbours 1 P at 1.53 Å, 1 Mo at 2.02 Å
O ×2 at 0.6465 0.5430 0.8348; neighbours 1 P at 1.50 Å, 1 Mo at 2.04 Å
O ×2 at 0.6943 0.9462 0.0855; neighbours 2 Mo at 1.80–1.94 Å
O ×2 at 0.6564 0.2317 0.9579; neighbours 2 Mo at 1.84–1.88 Å
O ×2 at 0.6471 0.4530 0.0983; neighbours 2 Mo at 1.79–1.95 Å
O ×2 at 0.6474 0.7442 0.2302; neighbours 1 P at 1.51 Å, 1 Mo at 2.00 Å
O ×2 at 0.7038 0.0142 0.8176; neighbours 1 P at 1.51 Å, 1 Mo at 2.05 Å
O ×2 at 0.5066 0.2201 0.6374; neighbours 1 P at 1.54 Å, 1 Mo at 1.99 Å
Volume 149.3 Å³ per formula unit, formation energy -534 kcal/mol

MoP2O7
Space group P2_1/c (No. 14), 40 atoms in the conventional cell
Cell: a = 7.171 Å, b = 8.306 Å, c = 9.485 Å, β = 109.70 °
Mo ×4 at 0.7253 0.0055 0.7516; neighbours 6 O at 1.95–2.04 Å
P ×4 at 0.3240 0.2982 0.0516; neighbours 4 O at 1.50–1.59 Å
P ×4 at 0.9249 0.2611 0.5547; neighbours 4 O at 1.49–1.59 Å
O ×4 at 0.7971 0.1468 0.6020; neighbours 1 P at 1.49 Å, 1 Mo at 2.04 Å
O ×4 at 0.8170 0.3190 0.3963; neighbours 1 P at 1.52 Å, 1 Mo at 1.96 Å
O ×4 at 0.4537 0.4155 0.1666; neighbours 1 P at 1.52 Å, 1 Mo at 1.95 Å
O ×4 at 0.0064 0.4008 0.6614; neighbours 1 P at 1.52 Å, 1 Mo at 2.02 Å
O ×4 at 0.1067 0.1561 0.5463; neighbours 2 P at 1.59 Å
O ×4 at 0.6651 0.6758 0.1037; neighbours 1 P at 1.52 Å, 1 Mo at 2.00 Å
O ×4 at 0.3619 0.3749 0.5987; neighbours 1 P at 1.50 Å, 1 Mo at 2.04 Å
Volume 133.0 Å³ per formula unit, formation energy -526 kcal/mol

MoPO5
Space group Pnma (No. 62), 28 atoms in the conventional cell
Cell: a = 7.686 Å, b = 6.323 Å, c = 7.208 Å
Mo ×4 at 0.8267 0.2500 0.7716; neighbours 6 O at 1.67–2.37 Å
P ×4 at 0.1211 0.2500 0.1258; neighbours 4 O at 1.53 Å
O ×4 at 0.5463 0.7500 0.5106; neighbours 1 P at 1.53 Å, 1 Mo at 1.98 Å
O ×4 at 0.8824 0.7500 0.3367; neighbours 2 Mo at 1.67–2.37 Å
O ×8 at 0.8744 0.9433 0.7471; neighbours 1 P at 1.53 Å, 1 Mo at 1.98 Å
O ×4 at 0.2199 0.7500 0.4986; neighbours 1 P at 1.53 Å, 1 Mo at 1.98 Å
Volume 87.6 Å³ per formula unit, formation energy -359 kcal/mol